# Relaxed crystal structures (computed, machine-learned potential, ±0.05 eV/atom)

YPtIn
Space group P-62m (No. 189), 9 atoms in the conventional cell
Cell: a = 7.558 Å, c = 3.819 Å
Y ×3; neighbours 5 Pt at 2.98–3.07 Å, 6 In at 3.16–3.30 Å, 6 Y at 3.82–3.97 Å
In ×3; neighbours 4 Pt at 2.74–2.84 Å, 6 Y at 3.16–3.30 Å, 2 In at 3.40 Å
Pt ×1; neighbours 6 In at 2.74 Å, 3 Y at 3.07 Å
Pt ×2; neighbours 3 In at 2.84 Å, 6 Y at 2.98 Å
Volume 63.0 Å³ per formula unit, formation energy -1.080 eV/atom
Same arrangement of atoms: YbRhSn, SmPdIn, LaPdPb, SmPtSn

MgSm4Mo4O14
Space group Cm (No. 8), 46 atoms in the conventional cell
Cell: a = 12.744 Å, b = 7.317 Å, c = 7.457 Å, β = 124.88 °
Sm ×4; neighbours 8 O at 2.23–2.75 Å
Sm ×2; neighbours 8 O at 2.22–2.66 Å
Sm ×2; neighbours 8 O at 2.23–2.68 Å
Mg ×2; neighbours 7 O at 1.91–2.58 Å
Mo ×2; neighbours 6 O at 2.01–2.14 Å
Mo ×4; neighbours 6 O at 2.02–2.18 Å
Mo ×2; neighbours 6 O at 2.02–2.19 Å
O ×4; neighbours 1 Mg at 1.91 Å, 2 Mo at 2.18 Å, 2 Sm at 2.56–2.75 Å
O ×2; neighbours 1 Mg at 1.92 Å, 2 Mo at 2.18 Å, 2 Sm at 2.66–2.68 Å
O ×2; neighbours 2 Mo at 2.02 Å, 2 Sm at 2.29–2.35 Å
O ×2; neighbours 4 Sm at 2.22–2.23 Å
O ×4; neighbours 2 Mo at 2.01–2.08 Å, 1 Mg at 2.58 Å, 2 Sm at 2.62 Å
O ×4; neighbours 2 Mo at 2.10 Å, 2 Sm at 2.37–2.39 Å
O ×2; neighbours 2 Mo at 2.06–2.08 Å, 1 Mg at 2.51 Å, 2 Sm at 2.60 Å
O ×4; neighbours 2 Mo at 2.02 Å, 2 Sm at 2.30–2.35 Å
O ×2; neighbours 1 Mg at 2.10 Å, 4 Sm at 2.25–2.62 Å
O ×2; neighbours 2 Mo at 2.09–2.14 Å, 2 Sm at 2.37 Å
Volume 285.2 Å³ per formula unit, formation energy -2.667 eV/atom

Cs2TcCl6
Space group Fm-3m (No. 225), 36 atoms in the conventional cell
Cell: a = 10.100 Å
Cs ×8; neighbours 12 Cl at 3.57 Å
Tc ×4; neighbours 6 Cl at 2.36 Å
Cl ×24; neighbours 1 Tc at 2.36 Å, 4 Cs at 3.57 Å
Volume 257.5 Å³ per formula unit, formation energy -1.653 eV/atom
Same arrangement of atoms: Li2PtH6, Cs2SnBr6, K2MnCl6, Tl2WCl6

TiS2
Space group C2/m (No. 12), 6 atoms in the conventional cell
Cell: a = 5.864 Å, b = 3.388 Å, c = 6.524 Å, β = 106.73 °
Ti ×2; neighbours 6 S at 2.41 Å
S ×4; neighbours 3 Ti at 2.41 Å
Volume 62.1 Å³ per formula unit, formation energy -1.388 eV/atom

LiFe2B2O6
Space group P1 (No. 1), 44 atoms in the conventional cell
Cell: a = 5.166 Å, b = 8.961 Å, c = 10.994 Å, α = 112.94 °, β = 103.38 °, γ = 90.24 °
Li ×1; neighbours 4 O at 1.96–2.05 Å
Li ×1; neighbours 4 O at 1.87–2.04 Å
Li ×1; neighbours 4 O at 1.86–2.06 Å
Li ×1; neighbours 4 O at 1.87–2.04 Å
Fe ×1; neighbours 5 O at 1.87–2.17 Å
Fe ×1; neighbours 5 O at 1.92–2.11 Å
Fe ×1; neighbours 5 O at 1.93–2.21 Å
Fe ×1; neighbours 5 O at 1.90–2.29 Å
Fe ×1; neighbours 5 O at 1.83–2.08 Å
Fe ×1; neighbours 5 O at 1.88–2.08 Å
Fe ×1; neighbours 5 O at 1.92–2.11 Å
Fe ×1; neighbours 5 O at 1.94–2.11 Å
B ×1; neighbours 3 O at 1.36–1.38 Å
B ×1; neighbours 3 O at 1.35–1.39 Å
B ×1; neighbours 3 O at 1.34–1.41 Å
B ×1; neighbours 3 O at 1.35–1.40 Å
B ×1; neighbours 3 O at 1.36–1.39 Å
B ×1; neighbours 3 O at 1.37–1.40 Å
B ×1; neighbours 3 O at 1.36–1.40 Å
B ×1; neighbours 3 O at 1.35–1.41 Å
O ×1; neighbours 1 B at 1.37 Å, 1 Fe at 1.95 Å, 2 Li at 2.00–2.06 Å
O ×1; neighbours 1 B at 1.38 Å, 2 Fe at 1.92–2.11 Å
O ×1; neighbours 1 B at 1.39 Å, 2 Fe at 1.91–2.29 Å, 1 Li at 2.05 Å
O ×1; neighbours 1 B at 1.36 Å, 1 Li at 1.86 Å, 1 Fe at 1.93 Å
O ×1; neighbours 1 B at 1.38 Å, 1 Li at 1.99 Å, 2 Fe at 2.06–2.17 Å
O ×1; neighbours 1 B at 1.40 Å, 1 Li at 1.92 Å, 2 Fe at 2.11 Å
O ×1; neighbours 1 B at 1.38 Å, 2 Fe at 1.91–2.10 Å
O ×1; neighbours 1 B at 1.35 Å, 1 Fe at 1.83 Å
O ×1; neighbours 1 B at 1.40 Å, 2 Fe at 1.95–2.21 Å, 1 Li at 2.01 Å
O ×1; neighbours 1 B at 1.39 Å, 2 Fe at 1.90–2.08 Å
O ×1; neighbours 1 B at 1.36 Å, 1 Fe at 1.87 Å, 1 Li at 2.04 Å
O ×1; neighbours 1 B at 1.37 Å, 2 Fe at 1.95–2.11 Å
O ×1; neighbours 1 B at 1.39 Å, 2 Fe at 1.95–2.06 Å
O ×1; neighbours 1 B at 1.34 Å, 1 Li at 1.87 Å, 1 Fe at 1.92 Å
O ×1; neighbours 1 B at 1.41 Å, 1 Li at 2.00 Å, 2 Fe at 2.07 Å
O ×1; neighbours 1 B at 1.40 Å, 1 Li at 1.97 Å, 2 Fe at 2.06–2.08 Å
O ×1; neighbours 1 B at 1.35 Å, 1 Fe at 1.90 Å, 1 Li at 1.96 Å
O ×1; neighbours 1 B at 1.40 Å, 1 Li at 1.95 Å, 2 Fe at 2.07 Å
O ×1; neighbours 1 B at 1.38 Å, 2 Fe at 1.91–2.10 Å
O ×1; neighbours 1 B at 1.37 Å, 2 Fe at 1.92–2.08 Å
O ×1; neighbours 1 B at 1.36 Å, 1 Fe at 1.88 Å, 1 Li at 2.04 Å
O ×1; neighbours 1 B at 1.41 Å, 2 Fe at 2.04–2.08 Å, 1 Li at 2.04 Å
O ×1; neighbours 1 B at 1.38 Å, 2 Fe at 1.99–2.07 Å
O ×1; neighbours 1 B at 1.35 Å, 1 Li at 1.87 Å, 1 Fe at 1.94 Å
Volume 113.4 Å³ per formula unit, formation energy -2.184 eV/atom

Li2MnCr2Ti2P6O24
Space group P1 (No. 1), 74 atoms in the conventional cell
Cell: a = 8.478 Å, b = 8.504 Å, c = 14.691 Å, α = 90.20 °, β = 106.63 °, γ = 119.76 °
Li: neighbours 4 to 6 O at 1.97–2.46 Å
Ti: neighbours 6 O at 1.84–2.06 Å
Mn: neighbours 6 O at 2.13–2.27 Å
Cr: neighbours 6 O at 1.90–2.02 Å
P: neighbours 4 O at 1.49–1.56 Å
O: neighbours 1 P at 1.49–1.56 Å, 0 to 1 Cr at 1.90–2.02 Å, 0 to 2 Li at 1.97–2.46 Å, 0 to 1 Ti at 1.84–2.06 Å, 0 to 1 Mn at 2.13–2.27 Å
Volume 433.7 Å³ per formula unit, formation energy -2.667 eV/atom